Crystal structures (calculated, from a machine-learned potential, ±5 kJ/mol per atom)

### K3AlH6
Space group P2_1/c (No. 14), 20 atoms in the conventional cell
Cell: a = 5.963 Å, b = 5.901 Å, c = 10.258 Å, β = 125.00 °
K ×2 at 0.5000 0.5000 0.0000
K ×4 at 0.7566 0.0199 0.2526
Al ×2 at 0.0000 0.5000 0.5000
H ×4 at 0.8549 0.2639 0.5303
H ×4 at 0.1988 0.1811 0.9688
H ×4 at 0.7378 0.0089 0.7951
Volume 147.8 Å³ per formula unit, formation energy -274 kJ/mol

---

### K3AlH6
Space group P2 (No. 3), 40 atoms in the conventional cell
Cell: a = 12.256 Å, b = 3.913 Å, c = 15.230 Å, β = 90.23 °
K ×2 at 0.9786 0.4936 0.7261
K ×2 at 0.2412 0.5036 0.1277
K ×2 at 0.2032 0.4971 0.8572
K ×2 at 0.5216 0.9830 0.2260
K ×2 at 0.2980 0.0097 0.3570
K ×2 at 0.7430 0.9827 0.3721
Al ×1 at 0.5000 0.6963 0.5000
Al ×1 at 0.0000 0.2137 0.5000
Al ×1 at 0.5000 0.2909 0.0000
Al ×1 at 0.0000 0.1941 0.0000
H ×2 at 0.5829 0.5110 0.0622
H ×2 at 0.8394 0.9958 0.7728
H ×2 at 0.5779 0.0676 0.9354
H ×2 at 0.8772 0.9901 0.2388
H ×2 at 0.1168 0.9915 0.9908
H ×2 at 0.5122 0.9369 0.4138
H ×2 at 0.0111 0.4351 0.0861
H ×2 at 0.6612 0.4815 0.2734
H ×2 at 0.0835 0.9944 0.4384
H ×2 at 0.6168 0.4942 0.5105
H ×2 at 0.0777 0.4365 0.5653
H ×2 at 0.6227 0.4981 0.7398
Volume 182.6 Å³ per formula unit, formation energy -200 kJ/mol

---

### KAlH8N4
Space group P2_1 (No. 4), 28 atoms in the conventional cell
Cell: a = 5.760 Å, b = 11.502 Å, c = 5.777 Å, β = 111.56 °
K ×2 at 0.1301 0.7507 0.3702
Al ×2 at 0.6088 0.5003 0.1091
H ×2 at 0.3742 0.2802 0.1645
H ×2 at 0.3354 0.2192 0.1279
H ×2 at 0.8523 0.5695 0.1246
H ×2 at 0.3778 0.9311 0.6488
H ×2 at 0.9983 0.8445 0.7947
H ×2 at 0.7016 0.6552 0.5001
H ×2 at 0.6305 0.6960 0.3979
H ×2 at 0.1009 0.8042 0.8671
N ×2 at 0.3072 0.5959 0.9715
N ×2 at 0.5270 0.9041 0.1910
N ×2 at 0.2766 0.4178 0.6488
N ×2 at 0.8536 0.0812 0.2238
Volume 178.0 Å³ per formula unit, formation energy 116 kJ/mol


Crystal structure (±0.05 eV per atom)

### KAlH4P2O9
Space group P2_1/c (No. 14), 136 atoms in the conventional cell
Cell: a = 9.966 Å, b = 9.067 Å, c = 16.182 Å, β = 100.61 °
K ×4 at 0.6108 0.4444 0.3893; neighbours 10 O at 2.63–3.47 Å
K ×4 at 0.2694 0.6554 0.2705; neighbours 11 O at 2.69–3.33 Å
Al ×4 at 0.9119 0.8113 0.3053; neighbours 6 O at 1.82–2.04 Å
Al ×4 at 0.4290 0.0818 0.3508; neighbours 6 O at 1.86–1.92 Å
P ×4 at 0.2168 0.3319 0.3900; neighbours 4 O at 1.51–1.60 Å
P ×4 at 0.8576 0.4829 0.2606; neighbours 4 O at 1.51–1.58 Å
P ×4 at 0.5987 0.8050 0.3030; neighbours 4 O at 1.51–1.59 Å
P ×4 at 0.6681 0.1349 0.5090; neighbours 4 O at 1.51–1.59 Å
H ×4 at 0.9772 0.0713 0.3683; neighbours 1 O at 0.97 Å
H ×4 at 0.8565 0.0086 0.4082; neighbours 1 O at 0.98 Å
H ×4 at 0.9434 0.7177 0.4617; neighbours 1 O at 0.98 Å
H ×4 at 0.9099 0.2600 0.5644; neighbours 1 O at 0.99 Å
H ×4 at 0.2909 0.5496 0.4407; neighbours 1 O at 0.99 Å
H ×4 at 0.9603 0.3888 0.3832; neighbours 1 O at 1.00 Å
H ×4 at 0.5187 0.2096 0.6016; neighbours 1 O at 1.00 Å
H ×4 at 0.7616 0.9233 0.5306; neighbours 1 O at 0.99 Å
O ×4 at 0.0978 0.3234 0.4353; neighbours 1 P at 1.51 Å
O ×4 at 0.3268 0.4495 0.4339; neighbours 1 H at 0.99 Å, 1 P at 1.60 Å, 3 K at 2.97–3.20 Å
O ×4 at 0.1739 0.3861 0.2995; neighbours 1 P at 1.53 Å, 1 Al at 1.88 Å, 1 K at 2.69 Å
O ×4 at 0.2948 0.1862 0.3980; neighbours 1 P at 1.53 Å, 1 Al at 1.91 Å
O ×4 at 0.9341 0.6272 0.2609; neighbours 1 P at 1.51 Å, 1 Al at 1.85 Å, 1 K at 3.33 Å
O ×4 at 0.9166 0.3705 0.2071; neighbours 1 P at 1.52 Å, 1 Al at 1.84 Å, 1 K at 2.76 Å
O ×4 at 0.7043 0.4939 0.2320; neighbours 1 P at 1.52 Å, 1 Al at 1.88 Å, 2 K at 2.90–3.08 Å
O ×4 at 0.8676 0.4185 0.3520; neighbours 1 H at 1.00 Å, 1 P at 1.58 Å, 2 K at 2.75–3.24 Å
O ×4 at 0.5197 0.7162 0.3636; neighbours 1 H at 1.00 Å, 1 P at 1.59 Å, 2 K at 2.63–2.72 Å
O ×4 at 0.7480 0.7752 0.3363; neighbours 1 P at 1.51 Å, 1 Al at 1.82 Å, 1 K at 3.47 Å
O ×4 at 0.5607 0.9666 0.3058; neighbours 1 P at 1.52 Å, 1 Al at 1.92 Å, 2 K at 2.84–3.31 Å
O ×4 at 0.5474 0.7421 0.2164; neighbours 1 P at 1.51 Å, 1 Al at 1.86 Å, 2 K at 2.79–3.16 Å
O ×4 at 0.7763 0.0114 0.4970; neighbours 1 H at 0.99 Å, 1 P at 1.59 Å
O ×4 at 0.7440 0.2749 0.5390; neighbours 1 P at 1.51 Å, 2 K at 2.97–3.17 Å
O ×4 at 0.5890 0.0731 0.5735; neighbours 1 P at 1.53 Å, 1 Al at 1.89 Å
O ×4 at 0.5747 0.1634 0.4262; neighbours 1 P at 1.51 Å, 1 Al at 1.87 Å, 1 K at 2.66 Å
O ×4 at 0.8938 0.0146 0.3563; neighbours 2 H at 0.97 Å, 1 Al at 2.04 Å, 1 K at 2.69 Å
O ×4 at 0.9904 0.7481 0.4166; neighbours 2 H at 0.98 Å, 1 Al at 1.91 Å
Volume 179.7 Å³ per formula unit, formation energy -38.22 eV per formula unit